Crystal structures (computed, machine-learned potential, ±0.7 kcal/mol per atom)

### ZnFe2O4
Space group Cm (No. 8), 140 atoms in the conventional cell
Cell: a = 10.279 Å, b = 5.933 Å, c = 24.466 Å, β = 98.02 °
Zn ×2; neighbours 4 O at 1.95–1.97 Å
Zn ×2; neighbours 6 O at 2.06–2.11 Å
Zn ×2; neighbours 4 O at 1.94–1.98 Å
Zn ×2; neighbours 6 O at 2.06–2.11 Å
Zn ×2; neighbours 4 O at 1.95–1.98 Å
Zn ×2; neighbours 6 O at 2.06–2.11 Å
Zn ×2; neighbours 4 O at 1.95–1.99 Å
Zn ×2; neighbours 6 O at 2.04–2.13 Å
Zn ×2; neighbours 4 O at 1.96–2.00 Å
Zn ×2; neighbours 4 O at 1.94–1.99 Å
Fe ×2; neighbours 4 O at 1.89–1.92 Å
Fe ×4; neighbours 6 O at 1.96–2.07 Å
Fe ×2; neighbours 6 O at 1.99–2.07 Å
Fe ×2; neighbours 4 O at 1.89–1.93 Å
Fe ×4; neighbours 6 O at 1.97–2.08 Å
Fe ×2; neighbours 6 O at 1.98–2.06 Å
Fe ×2; neighbours 4 O at 1.89–1.93 Å
Fe ×4; neighbours 6 O at 1.97–2.08 Å
Fe ×2; neighbours 6 O at 1.98–2.06 Å
Fe ×2; neighbours 4 O at 1.88–1.92 Å
Fe ×4; neighbours 6 O at 1.98–2.09 Å
Fe ×2; neighbours 6 O at 1.98–2.06 Å
Fe ×2; neighbours 6 O at 1.98–2.08 Å
Fe ×4; neighbours 6 O at 1.99–2.07 Å
Fe ×2; neighbours 6 O at 1.96–2.06 Å
O ×4; neighbours 3 Fe at 1.89–2.05 Å, 1 Zn at 2.11 Å
O ×2; neighbours 3 Fe at 1.90–2.04 Å, 1 Zn at 2.09 Å
O ×2; neighbours 4 Fe at 1.92–2.07 Å
O ×4; neighbours 3 Fe at 1.89–2.05 Å, 1 Zn at 2.11 Å
O ×2; neighbours 1 Zn at 1.98 Å, 3 Fe at 2.01–2.03 Å
O ×4; neighbours 2 Zn at 1.95–2.06 Å, 2 Fe at 1.96–1.98 Å
O ×2; neighbours 3 Fe at 1.90–2.04 Å, 1 Zn at 2.10 Å
O ×2; neighbours 2 Zn at 1.95–2.07 Å, 2 Fe at 1.98 Å
O ×2; neighbours 4 Fe at 1.93–2.08 Å
O ×4; neighbours 3 Fe at 1.89–2.05 Å, 1 Zn at 2.11 Å
O ×2; neighbours 1 Zn at 1.98 Å, 3 Fe at 2.01 Å
O ×4; neighbours 2 Zn at 1.95–2.06 Å, 2 Fe at 1.97 Å
O ×2; neighbours 3 Fe at 1.90–2.03 Å, 1 Zn at 2.09 Å
O ×2; neighbours 2 Zn at 1.94–2.07 Å, 2 Fe at 1.97 Å
O ×2; neighbours 4 Fe at 1.93–2.08 Å
O ×4; neighbours 3 Fe at 1.88–2.05 Å, 1 Zn at 2.13 Å
O ×2; neighbours 1 Zn at 1.99 Å, 3 Fe at 2.01 Å
O ×2; neighbours 2 Zn at 1.96–2.04 Å, 2 Fe at 1.99 Å
O ×2; neighbours 2 Zn at 1.95–2.06 Å, 2 Fe at 1.97 Å
O ×4; neighbours 2 Zn at 1.95–2.06 Å, 2 Fe at 1.97–1.98 Å
O ×2; neighbours 4 Fe at 1.92–2.09 Å
O ×4; neighbours 3 Fe at 1.98–2.06 Å, 1 Zn at 1.99 Å
O ×2; neighbours 1 Zn at 1.96 Å, 3 Fe at 2.02 Å
O ×2; neighbours 2 Zn at 1.95–2.05 Å, 2 Fe at 1.98 Å
O ×2; neighbours 4 Fe at 1.90–2.08 Å
O ×4; neighbours 2 Zn at 1.94–2.09 Å, 2 Fe at 1.96–1.98 Å
O ×2; neighbours 3 Fe at 2.00–2.05 Å, 1 Zn at 2.00 Å
O ×2; neighbours 1 Zn at 1.97 Å, 3 Fe at 1.99–2.02 Å
O ×4; neighbours 1 Zn at 1.97 Å, 3 Fe at 2.00–2.02 Å
O ×2; neighbours 1 Zn at 1.99 Å, 3 Fe at 1.99 Å
Volume 73.9 Å³ per formula unit, formation energy -281 kcal/mol

### Na2La4In4SiS11O48
Space group P1 (No. 1), 210 atoms in the conventional cell
Cell: a = 8.747 Å, b = 14.722 Å, c = 23.562 Å, α = 89.04 °, β = 89.89 °, γ = 89.49 °
Na: neighbours 5 to 7 O at 2.10–2.94 Å
La: neighbours 6 to 9 O at 2.17–3.19 Å
In: neighbours 6 O at 1.99–2.24 Å
Si: neighbours 4 O at 1.60–1.66 Å
S: neighbours 4 O at 1.44–1.50 Å
O: neighbours 0 to 1 S at 1.44–1.50 Å, 0 to 1 In at 1.99–2.24 Å, 0 to 2 La at 2.17–3.19 Å, 0 to 1 Na at 2.10–2.94 Å, 0 to 1 Si at 1.60–1.66 Å
Volume 1011.2 Å³ per formula unit, formation energy -3422 kcal/mol